## Ternary oxides from Fe2O3 and oxides of the alkaline earth metals (computed, ±3 kcal/mol)

Ca: reaction 2 CaO + Fe2O3 ⟶ Ca2Fe2O5; reaction energy per formula unit formed -9 kcal/mol; change in volume 5.9 %. Sr: reaction 2 SrO + Fe2O3 ⟶ Sr2Fe2O5; reaction energy per formula unit formed -24 kcal/mol; change in volume 2.5 %. Ba: reaction 2 BaO + Fe2O3 ⟶ Ba2Fe2O5; reaction energy per formula unit formed -36 kcal/mol; change in volume 0.1 %.


## Ternary oxides from Fe2O3 and oxides of the alkaline earth metals (±0.12 eV)

element  reaction               energy per formula unit of product (eV)  change in volume (%)
Be       BeO + Fe2O3 = BeFe2O4  0.21                                     2.7
Mg       MgO + Fe2O3 = MgFe2O4  −0.06                                    6.8
Ca       CaO + Fe2O3 = CaFe2O4  −0.33                                    −4.8
Sr       SrO + Fe2O3 = SrFe2O4  −0.34                                    19.2
Ba       BaO + Fe2O3 = BaFe2O4  −0.85                                    17.4


## Ternary oxides from Fe2O3 and oxides of the 3d metals (±11 kJ/mol)

| element | reaction | reaction energy per formula unit formed (kJ/mol) |
| --- | --- | --- |
| Mn | MnO + Fe2O3 → MnFe2O4 | -24 |
| Co | CoO + Fe2O3 → CoFe2O4 | -22 |
| Ni | NiO + Fe2O3 → NiFe2O4 | -21 |
| Cu | CuO + Fe2O3 → CuFe2O4 | 14 |
| Zn | ZnO + Fe2O3 → ZnFe2O4 | -12 |